## Polymorphs of Ta2VIr (computed, from a machine-learned potential, ±3 kJ/mol)

A) P4/mmm, 62.9 Å³ per formula unit, energy above the lowest 6.9 kJ/mol; a = 4.408 Å, c = 3.236 Å
   Ta (0.500, 0.000, 0.000): 4 Ir at 2.73 Å, 4 V at 2.73 Å, 6 Ta at 3.12–3.24 Å
   V (0.000, 0.000, 0.500): 8 Ta at 2.73 Å, 4 Ir at 3.12 Å, 2 V at 3.24 Å
   Ir (0.500, 0.500, 0.500): 8 Ta at 2.73 Å, 4 V at 3.12 Å, 2 Ir at 3.24 Å

B) Fm-3m, 62.5 Å³ per formula unit, energy above the lowest 0.0 kJ/mol; a = 6.300 Å
   Ta (0.250, 0.750, 0.250): 4 Ir at 2.73 Å, 4 V at 2.73 Å, 6 Ta at 3.15 Å
   V (0.000, 0.500, 0.000): 8 Ta at 2.73 Å, 6 Ir at 3.15 Å
   Ir (0.000, 0.000, 0.000): 8 Ta at 2.73 Å, 6 V at 3.15 Å

* * *

## Polymorphs of Ta3As (±0.6 kcal/mol)

1) P4_2/n, 67.8 Å³ per formula unit, energy above the lowest 0.0 kcal/mol; a = 10.283 Å, c = 5.130 Å; origin choice 2
   Ta (0.345, 0.662, 0.735): 2 As at 2.61–2.63 Å, 12 Ta at 2.66–3.23 Å
   Ta (0.399, 0.243, 0.012): 4 As at 2.60–2.65 Å, 11 Ta at 2.87–3.47 Å
   Ta (0.959, 0.054, 0.756): 4 As at 2.60–3.55 Å, 11 Ta at 2.87–3.47 Å
   As (0.457, 0.236, 0.513): 10 Ta at 2.60–3.55 Å
2) C2/c, 67.8 Å³ per formula unit, energy above the lowest 0.7 kcal/mol; a = 14.651 Å, b = 5.097 Å, c = 14.527 Å, β = 90.8 °
   Ta (0.435, 0.998, 0.670): 4 As at 2.62–2.66 Å, 11 Ta at 2.89–3.67 Å
   Ta (0.424, 0.514, 0.820): 4 As at 2.60–2.66 Å, 11 Ta at 2.84–3.48 Å
   Ta (0.261, 0.248, 0.702): 4 As at 2.60–3.59 Å, 11 Ta at 2.89–3.67 Å
   Ta (0.452, 0.747, 0.491): 3 As at 2.59–3.12 Å, 11 Ta at 2.84–3.48 Å
   Ta (0.341, 0.757, 0.995): 2 As at 2.60–2.67 Å, 12 Ta at 2.68–3.29 Å
   Ta (0.246, 0.730, 0.409): 2 As at 2.61–2.65 Å, 12 Ta at 2.66–3.29 Å
   As (0.403, 0.501, 0.138): 10 Ta at 2.59–3.59 Å
   As (0.116, 0.484, 0.158): 9 Ta at 2.60–2.94 Å

* * *

## Polymorphs of Ta3N5 (±5 kJ/mol)

a) Pnma, 78.7 Å³ per formula unit, relative energy 104.1 kJ/mol; a = 9.310 Å, b = 6.025 Å, c = 5.616 Å
   Ta (0.679, 0.999, 0.503): 8 N at 2.09–2.28 Å
   Ta (0.500, 0.250, 0.073): 8 N at 2.01–2.98 Å
   N (0.390, 0.473, 0.851): 4 Ta at 2.01–2.14 Å
   N (0.291, 0.250, 0.209): 6 Ta at 2.09–2.98 Å
   N (0.499, 0.250, 0.455): 5 Ta at 2.14–2.27 Å
   N (0.682, 0.250, 0.803): 5 Ta at 2.27 Å
b) Pnma, 76.5 Å³ per formula unit, relative energy 82.5 kJ/mol; a = 10.927 Å, b = 2.953 Å, c = 9.489 Å
   Ta (0.126, 0.250, 0.590): 8 N at 2.04–2.30 Å
   Ta (0.369, 0.250, 0.420): 8 N at 2.02–2.26 Å
   Ta (0.384, 0.250, 0.749): 8 N at 2.06–2.24 Å
   N (0.024, 0.250, 0.391): 5 Ta at 2.19–2.24 Å
   N (0.068, 0.250, 0.794): 4 Ta at 2.02–2.06 Å
   N (0.262, 0.250, 0.223): 5 Ta at 2.18–2.30 Å
   N (0.285, 0.250, 0.953): 5 Ta at 2.19–2.26 Å
   N (0.575, 0.250, 0.420): 5 Ta at 2.20–2.25 Å
c) Cmcm, 101.7 Å³ per formula unit, relative energy 0.0 kJ/mol; a = 3.874 Å, b = 10.236 Å, c = 10.259 Å
   Ta (0.500, 0.302, 0.250): 6 N at 2.05–2.13 Å
   Ta (0.000, 0.133, 0.440): 6 N at 1.94–2.25 Å
   N (0.500, 0.453, 0.381): 3 Ta at 1.94–2.05 Å
   N (0.000, 0.308, 0.574): 4 Ta at 2.03–2.25 Å
   N (0.500, 0.264, 0.750): 4 Ta at 2.05–2.22 Å

* * *

## Polymorphs of Ta3O7F (±7 meV/atom)

1) Cmmm, 131.3 Å³ per formula unit, relative energy 0 meV/atom
   Ta: 6 O at 1.92–1.99 Å
   Ta: 6 O at 1.92–2.07 Å, 1 F at 2.11 Å
   O: 3 Ta at 1.99–2.07 Å
   O: 2 Ta at 1.92 Å
   O: 2 Ta at 1.92 Å
   F: 2 Ta at 2.11 Å
2) C2/m, 133.3 Å³ per formula unit, relative energy 59 meV/atom
   Ta: 4 O at 1.92 Å, 2 F at 1.96 Å
   Ta: 7 O at 1.85–2.19 Å
   O: 3 Ta at 1.92–2.19 Å
   O: 2 Ta at 1.90 Å
   O: 2 Ta at 1.85–2.09 Å
   F: 2 Ta at 1.96 Å